# Lowest-energy products of mixtures of solids, 0 K (calculated)

YF3 + Gd: no products of lower energy found
PrF3 + 3 Li ⟶ Pr + 3 LiF   -1.65 ± 0.14 eV